Relaxed crystal structures (computed, from a machine-learned potential, ±5 kJ/mol per atom)

### V2NO
Space group Pm (No. 6), 4 atoms in the conventional cell
Cell: a = 2.990 Å, b = 2.856 Å, c = 4.154 Å, β = 95.29 °
V ×1 at 0.0633 0.0000 0.0373; neighbours 4 O at 2.04–2.12 Å, 2 N at 2.05–2.15 Å, 4 V at 2.46–2.86 Å
V ×1 at 0.4356 0.5000 0.4639; neighbours 4 N at 2.03–2.13 Å, 2 O at 2.06–2.14 Å, 4 V at 2.46–2.86 Å
N ×1 at 0.9646 0.0000 0.5183; neighbours 6 V at 2.03–2.15 Å
O ×1 at 0.5365 0.5000 0.9804; neighbours 6 V at 2.04–2.14 Å
Volume 35.3 Å³ per formula unit, formation energy -591 kJ/mol

### Hf2Co
Space group Fd-3m (No. 227), 96 atoms in the conventional cell, origin choice 2
Cell: a = 12.004 Å
Hf ×16 at 0.0000 0.7500 0.7500; neighbours 6 Co at 2.69 Å, 12 Hf at 3.09–4.24 Å
Hf ×48 at 0.8750 0.8750 0.1874; neighbours 4 Co at 2.65–3.07 Å, 10 Hf at 3.09–3.18 Å
Co ×32 at 0.2796 0.4704 0.9704; neighbours 9 Hf at 2.65–3.07 Å, 3 Co at 3.24 Å
Volume 54.1 Å³ per formula unit, formation energy -86 kJ/mol
Same arrangement of atoms: Hf2Rh, Ti2Co, Hf2Os, Hf2Fe

### Nb2O5
Space group P1 (No. 1), 70 atoms in the conventional cell
Cell: a = 7.681 Å, b = 11.204 Å, c = 11.331 Å, α = 87.98 °, β = 80.17 °, γ = 80.18 °
Nb: neighbours 6 O at 1.77–2.36 Å
O: neighbours 2 to 4 Nb at 1.77–2.36 Å
Volume 94.7 Å³ per formula unit, formation energy -1901 kJ/mol

### Ca2AgAu
Space group Fm-3m (No. 225), 16 atoms in the conventional cell
Cell: a = 7.266 Å
Ca ×8 at 0.7500 0.7500 0.2500; neighbours 4 Ag at 3.15 Å, 4 Au at 3.15 Å, 6 Ca at 3.63 Å
Ag ×4 at 0.0000 0.0000 0.0000; neighbours 8 Ca at 3.15 Å
Au ×4 at 0.5000 0.5000 0.5000; neighbours 8 Ca at 3.15 Å
Volume 95.9 Å³ per formula unit, formation energy -169 kJ/mol
Same arrangement of atoms: K2HgTe, Lu2RuGa, MgHo2Tl, Eu2ZnHg

### MgMo3WTe2Se4S2
Space group Cm (No. 8), 26 atoms in the conventional cell
Cell: a = 5.709 Å, b = 3.296 Å, c = 28.841 Å, β = 93.79 °
Mg ×2 at 0.5180 0.0000 0.8848; neighbours 1 Se at 2.84 Å, 1 Te at 3.09 Å
Te ×2 at 0.4793 0.0000 0.7774; neighbours 3 Mo at 2.68 Å, 1 Mg at 3.09 Å, 6 Te at 3.30 Å
Te ×2 at 0.4354 0.0000 0.6462; neighbours 3 Mo at 2.68 Å, 6 Te at 3.30 Å
Mo ×2 at 0.7374 0.5000 0.0414; neighbours 6 Se at 2.53 Å
Mo ×2 at 0.3793 0.0000 0.4826; neighbours 6 S at 2.43 Å
Mo ×2 at 0.2907 0.5000 0.7120; neighbours 6 Te at 2.68 Å, 6 Mo at 3.30 Å
W ×2 at 0.1426 0.5000 0.2658; neighbours 6 Se at 2.53 Å
Se ×2 at 0.8286 0.5000 0.3236; neighbours 3 W at 2.53 Å
Se ×2 at 0.5515 0.0000 0.9836; neighbours 3 Mo at 2.53 Å, 1 Mg at 2.84 Å
Se ×2 at 0.0900 0.5000 0.0990; neighbours 3 Mo at 2.53 Å
Se ×2 at 0.7900 0.5000 0.2079; neighbours 3 W at 2.53 Å
S ×2 at 0.1951 0.5000 0.4299; neighbours 3 Mo at 2.43 Å
S ×2 at 0.2303 0.5000 0.5353; neighbours 3 Mo at 2.43 Å
Volume 270.8 Å³ per formula unit, formation energy -714 kJ/mol

### Ca3Sn2S7
Space group P1 (No. 1), 24 atoms in the conventional cell
Cell: a = 3.874 Å, b = 3.899 Å, c = 39.072 Å, α = 89.99 °, β = 89.15 °, γ = 89.97 °
Ca ×1 at 0.3818 0.4157 0.4989; neighbours 7 S at 2.74–3.43 Å
Ca ×1 at 0.8758 0.9376 0.9991; neighbours 7 S at 2.74–3.49 Å
Ca ×1 at 0.5414 0.6287 0.7147; neighbours 6 S at 2.74–3.07 Å
Ca ×1 at 0.5147 0.6482 0.2853; neighbours 6 S at 2.74–3.07 Å
Ca ×1 at 0.0310 0.1294 0.7855; neighbours 6 S at 2.74–3.09 Å
Ca ×1 at 0.0249 0.1494 0.2146; neighbours 6 S at 2.74–3.08 Å
Sn ×1 at 0.5220 0.4230 0.8944; neighbours 4 S at 2.43–2.45 Å
Sn ×1 at 0.5499 0.4285 0.1054; neighbours 4 S at 2.43–2.45 Å
Sn ×1 at 0.0677 0.9018 0.6055; neighbours 4 S at 2.43–2.45 Å
Sn ×1 at 0.0041 0.9045 0.3948; neighbours 4 S at 2.43–2.45 Å
S ×1 at 0.3718 0.4378 0.0001; neighbours 4 Ca at 2.74–2.76 Å
S ×1 at 0.8779 0.9159 0.5003; neighbours 4 Ca at 2.74–2.76 Å
S ×1 at 0.5307 0.6316 0.7873; neighbours 5 Ca at 2.74–2.84 Å
S ×1 at 0.5251 0.6517 0.2127; neighbours 5 Ca at 2.74–2.83 Å
S ×1 at 0.0416 0.1310 0.7129; neighbours 5 Ca at 2.74–2.84 Å
S ×1 at 0.0143 0.1504 0.2874; neighbours 5 Ca at 2.74–2.84 Å
S ×1 at 0.0267 0.4689 0.8570; neighbours 2 Sn at 2.43 Å, 1 Ca at 3.09 Å
S ×1 at 0.0430 0.4755 0.1428; neighbours 2 Sn at 2.43 Å, 1 Ca at 3.08 Å
S ×1 at 0.4823 0.9244 0.9320; neighbours 2 Sn at 2.44 Å, 2 Ca at 3.05–3.49 Å
S ×1 at 0.5095 0.9298 0.0681; neighbours 2 Sn at 2.44 Å, 1 Ca at 3.03 Å
S ×1 at 0.5607 0.9501 0.6429; neighbours 2 Sn at 2.43 Å, 1 Ca at 3.07 Å
S ×1 at 0.5089 0.9568 0.3575; neighbours 2 Sn at 2.43 Å, 1 Ca at 3.07 Å
S ×1 at 0.0254 0.4034 0.5683; neighbours 2 Sn at 2.44 Å, 1 Ca at 3.02 Å
S ×1 at 0.9691 0.4058 0.4325; neighbours 2 Sn at 2.44 Å, 2 Ca at 3.07–3.43 Å
Volume 295.1 Å³ per formula unit, formation energy -1523 kJ/mol

### LiFeF3
Space group P-1 (No. 2), 50 atoms in the conventional cell
Cell: a = 6.451 Å, b = 7.807 Å, c = 11.189 Å, α = 105.97 °, β = 93.11 °, γ = 91.53 °
Li ×2 at 0.8033 0.0805 0.6393; neighbours 4 F at 1.84–1.93 Å
Li ×2 at 0.7265 0.2659 0.9104; neighbours 4 F at 1.86–1.97 Å
Li ×2 at 0.4486 0.2901 0.4677; neighbours 5 F at 1.90–2.18 Å
Li ×2 at 0.4657 0.1040 0.2003; neighbours 4 F at 1.80–1.84 Å
Li ×2 at 0.3289 0.5445 0.7762; neighbours 5 F at 1.93–2.21 Å
Fe ×2 at 0.9473 0.0958 0.1371; neighbours 6 F at 1.93–2.16 Å
Fe ×2 at 0.3099 0.1355 0.6655; neighbours 6 F at 2.03–2.18 Å
Fe ×2 at 0.9473 0.2741 0.4463; neighbours 7 F at 2.06–2.24 Å
Fe ×2 at 0.7652 0.5069 0.7043; neighbours 6 F at 2.00–2.23 Å
Fe ×2 at 0.2795 0.2839 0.9889; neighbours 6 F at 1.96–2.20 Å
F ×2 at 0.9614 0.1641 0.9630; neighbours 1 Li at 1.87 Å, 3 Fe at 2.14–2.20 Å
F ×2 at 0.9544 0.0149 0.2985; neighbours 1 Li at 1.93 Å, 3 Fe at 2.07–2.24 Å
F ×2 at 0.6068 0.0983 0.7548; neighbours 3 Li at 1.84–1.97 Å, 1 Fe at 2.18 Å
F ×2 at 0.9419 0.2885 0.6331; neighbours 1 Li at 1.85 Å, 2 Fe at 2.06 Å
F ×2 at 0.5804 0.3291 0.0540; neighbours 2 Li at 1.86–1.93 Å, 1 Fe at 2.02 Å
F ×2 at 0.7827 0.4828 0.8775; neighbours 1 Li at 1.86 Å, 2 Fe at 2.00–2.08 Å
F ×2 at 0.6689 0.9888 0.1047; neighbours 1 Li at 1.83 Å, 2 Fe at 1.93–2.14 Å
F ×2 at 0.6690 0.1289 0.4370; neighbours 1 Li at 1.91 Å, 2 Fe at 2.08 Å
F ×2 at 0.9283 0.3448 0.2718; neighbours 1 Li at 2.01 Å, 3 Fe at 2.12–2.23 Å
F ×2 at 0.2196 0.1382 0.4821; neighbours 2 Li at 1.86–1.91 Å, 2 Fe at 2.11–2.15 Å
F ×2 at 0.2594 0.3276 0.8240; neighbours 1 Li at 1.96 Å, 2 Fe at 1.96–2.03 Å
F ×2 at 0.8019 0.5253 0.5242; neighbours 3 Fe at 2.08–2.18 Å, 1 Li at 2.18 Å
F ×2 at 0.4991 0.3427 0.6432; neighbours 2 Li at 1.90–2.21 Å, 2 Fe at 2.08 Å
F ×2 at 0.7655 0.8216 0.8650; neighbours 1 Li at 1.80 Å, 2 Fe at 1.95–2.05 Å
F ×2 at 0.5162 0.6712 0.6901; neighbours 3 Li at 1.84–1.99 Å, 1 Fe at 2.11 Å
Volume 54.0 Å³ per formula unit, formation energy -1296 kJ/mol

### Mg6NiGa
Space group Amm2 (No. 38), 16 atoms in the conventional cell
Cell: a = 4.788 Å, b = 6.088 Å, c = 10.399 Å
Mg ×4 at 0.5000 0.2547 0.0898; neighbours 2 Ga at 2.94 Å, 2 Ni at 2.95–3.08 Å, 8 Mg at 2.96–3.10 Å
Mg ×2 at 0.5000 0.5000 0.8364; neighbours 10 Mg at 2.98–3.03 Å, 2 Ni at 3.04 Å
Mg ×4 at 0.0000 0.2359 0.9076; neighbours 2 Ga at 2.87–3.16 Å, 8 Mg at 2.87–3.22 Å, 2 Ni at 2.89 Å
Mg ×2 at 0.0000 0.5000 0.6658; neighbours 10 Mg at 2.96–3.05 Å, 2 Ga at 3.04 Å
Ga ×2 at 0.0000 0.5000 0.1691; neighbours 10 Mg at 2.87–3.16 Å, 2 Ni at 2.95 Å
Ni ×2 at 0.5000 0.5000 0.3341; neighbours 10 Mg at 2.89–3.08 Å, 2 Ga at 2.95 Å
Volume 151.6 Å³ per formula unit, formation energy -3 kJ/mol